Crystal structures (calculated, machine-learned potential, ±0.05 eV per atom)

### K2NS2O6
Space group C2/c (No. 15), 44 atoms in the conventional cell
Cell: a = 12.296 Å, b = 7.166 Å, c = 7.277 Å, β = 93.67 °
K ×8 at 0.8550 0.1539 0.6470
S ×8 at 0.8959 0.6823 0.6380
N ×4 at 0.0000 0.5643 0.7500
O ×8 at 0.9442 0.7963 0.5005
O ×8 at 0.8269 0.5344 0.5638
O ×8 at 0.8468 0.7916 0.7784
Volume 160.0 Å³ per formula unit, formation energy -16.47 eV per formula unit

### CeGa6
Space group P4/nbm (No. 125), 14 atoms in the conventional cell, origin choice 2
Cell: a = 5.959 Å, c = 7.616 Å
Ce ×2 at 0.7500 0.2500 0.0000
Ga ×8 at 0.4384 0.5616 0.3510
Ga ×4 at 0.7500 0.7500 0.1615
Volume 135.2 Å³ per formula unit, formation energy -3.00 eV per formula unit

### XeSb2F14
Space group P-1 (No. 2), 34 atoms in the conventional cell
Cell: a = 7.904 Å, b = 8.104 Å, c = 9.414 Å, α = 68.20 °, β = 88.33 °, γ = 66.78 °
Sb ×2 at 0.8020 0.1248 0.2298
Sb ×2 at 0.4934 0.8289 0.2885
Xe ×2 at 0.8108 0.5487 0.7483
F ×2 at 0.8848 0.9412 0.4304
F ×2 at 0.5883 0.2673 0.2969
F ×2 at 0.6548 0.6457 0.2205
F ×2 at 0.3410 0.0301 0.7858
F ×2 at 0.3434 0.3006 0.5221
F ×2 at 0.6331 0.9760 0.6394
F ×2 at 0.3071 0.7120 0.9734
F ×2 at 0.6492 0.0189 0.9027
F ×2 at 0.0077 0.0345 0.8412
F ×2 at 0.0703 0.7298 0.7584
F ×2 at 0.6504 0.3099 0.6332
F ×2 at 0.9969 0.6221 0.0936
F ×2 at 0.0283 0.5953 0.3566
F ×2 at 0.2839 0.3572 0.0965
Volume 254.8 Å³ per formula unit, formation energy -31.11 eV per formula unit

### Ca3Cu8Sn4
Space group P6_3mc (No. 186), 30 atoms in the conventional cell
Cell: a = 9.078 Å, c = 7.654 Å
Ca ×6 at 0.5247 0.0493 0.9983
Cu ×6 at 0.8965 0.1035 0.9712
Cu ×2 at 0.0000 0.0000 0.2192
Cu ×6 at 0.8362 0.1638 0.6602
Cu ×2 at 0.6667 0.3333 0.3340
Sn ×2 at 0.6667 0.3333 0.6947
Sn ×6 at 0.3362 0.1681 0.2903
Volume 273.1 Å³ per formula unit, formation energy -5.22 eV per formula unit

### ZrO2
Space group Pca2_1 (No. 29), 12 atoms in the conventional cell
Cell: a = 5.252 Å, b = 5.049 Å, c = 5.073 Å
Zr ×4 at 0.0311 0.2330 0.7486
O ×4 at 0.2332 0.9622 0.4988
O ×4 at 0.3663 0.4304 0.6087
Volume 33.6 Å³ per formula unit, formation energy -11.36 eV per formula unit

### EuGaSnSbO6
Space group F-43m (No. 216), 40 atoms in the conventional cell
Cell: a = 7.839 Å
Eu ×4 at 0.0000 0.0000 0.0000
Ga ×4 at 0.7500 0.7500 0.7500
Sn ×4 at 0.0000 0.0000 0.5000
Sb ×4 at 0.7500 0.7500 0.2500
O ×24 at 0.5003 0.7500 0.2500
Volume 120.4 Å³ per formula unit, formation energy -20.34 eV per formula unit

### MgCu2O4
Space group P3m1 (No. 156), 42 atoms in the conventional cell
Cell: a = 5.851 Å, c = 14.299 Å
Mg ×1 at 0.6667 0.3333 0.9553
Mg ×1 at 0.3333 0.6667 0.6237
Mg ×1 at 0.3333 0.6667 0.9977
Mg ×1 at 0.0000 0.0000 0.2896
Mg ×1 at 0.6667 0.3333 0.7111
Mg ×1 at 0.3333 0.6667 0.3748
Cu ×3 at 0.1673 0.3346 0.8335
Cu ×3 at 0.8334 0.6668 0.5001
Cu ×1 at 0.0000 0.0000 0.6666
Cu ×3 at 0.5007 0.0014 0.1668
Cu ×1 at 0.6667 0.3333 0.3342
Cu ×1 at 0.0000 0.0000 0.0452
O ×3 at 0.0249 0.5125 0.9084
O ×1 at 0.3333 0.6667 0.7602
O ×3 at 0.8503 0.7007 0.7537
O ×3 at 0.6977 0.8489 0.5791
O ×1 at 0.0000 0.0000 0.9092
O ×1 at 0.0000 0.0000 0.4274
O ×3 at 0.5151 0.0302 0.4210
O ×3 at 0.3664 0.1832 0.2471
O ×1 at 0.6667 0.3333 0.5729
O ×1 at 0.6667 0.3333 0.0944
O ×3 at 0.1772 0.3544 0.0904
O ×1 at 0.3333 0.6667 0.2374
Volume 70.7 Å³ per formula unit, formation energy -8.29 eV per formula unit

### K2Y4Sn2S11
Space group P4/ncc (No. 130), 76 atoms in the conventional cell, origin choice 2
Cell: a = 8.574 Å, c = 27.834 Å
K ×4 at 0.7500 0.7500 0.6271
K ×4 at 0.7500 0.7500 0.8036
Y ×16 at 0.6440 0.4485 0.4450
Sn ×8 at 0.7500 0.2500 0.6908
S ×16 at 0.9426 0.1460 0.9548
S ×16 at 0.9272 0.4123 0.6491
S ×8 at 0.6021 0.1021 0.2500
S ×4 at 0.7500 0.7500 0.9411
Volume 511.5 Å³ per formula unit, formation energy -32.65 eV per formula unit


### Ca3Mg
Space group P-6m2 (No. 187), 4 atoms in the conventional cell
Cell: a = 3.856 Å, c = 11.863 Å
Ca ×1 at 0.6667 0.3333 0.0000; neighbours 12 Ca at 3.86–3.92 Å
Ca ×2 at 0.0000 0.0000 0.2724; neighbours 3 Mg at 3.50 Å, 9 Ca at 3.86–3.92 Å
Mg ×1 at 0.6667 0.3333 0.5000; neighbours 6 Ca at 3.50 Å
Volume 152.7 Å³ per formula unit, formation energy 0.18 eV per formula unit

### DyMnGe
Space group Pnma (No. 62), 12 atoms in the conventional cell
Cell: a = 7.048 Å, b = 4.097 Å, c = 8.141 Å
Dy ×4 at 0.5284 0.2500 0.8229; neighbours 5 Ge at 2.96–2.99 Å, 6 Mn at 3.18–3.36 Å, 6 Dy at 3.56–4.10 Å
Mn ×4 at 0.3637 0.7500 0.5566; neighbours 4 Ge at 2.62–2.75 Å, 2 Mn at 2.96 Å, 6 Dy at 3.18–3.36 Å
Ge ×4 at 0.2680 0.2500 0.3745; neighbours 4 Mn at 2.62–2.75 Å, 5 Dy at 2.96–2.99 Å
Volume 58.8 Å³ per formula unit, formation energy -2.04 eV per formula unit

### BaEu3
Space group Fm-3m (No. 225), 16 atoms in the conventional cell
Cell: a = 9.274 Å
Ba ×4 at 0.5000 0.0000 0.5000; neighbours 14 Eu at 4.02–4.64 Å
Eu ×8 at 0.7500 0.2500 0.7500; neighbours 10 Eu at 4.02–4.64 Å, 4 Ba at 4.02 Å
Eu ×4 at 0.5000 0.0000 0.0000; neighbours 8 Eu at 4.02 Å, 6 Ba at 4.64 Å
Volume 199.4 Å³ per formula unit, formation energy 0.04 eV per formula unit

### Mg16HgAl12
Space group Cm (No. 8), 58 atoms in the conventional cell
Cell: a = 10.471 Å, b = 14.623 Å, c = 9.052 Å, β = 124.22 °
Mg ×2 at 0.4970 0.5000 0.6572; neighbours 6 Al at 3.03–3.08 Å, 4 Mg at 3.04–3.10 Å, 1 Hg at 3.26 Å
Mg ×2 at 0.8088 0.5000 0.7060; neighbours 5 Al at 2.93–3.14 Å, 7 Mg at 3.04–3.12 Å
Mg ×2 at 0.8549 0.5000 0.3308; neighbours 6 Al at 3.01–3.22 Å, 1 Hg at 3.03 Å, 5 Mg at 3.07–3.30 Å
Mg ×2 at 0.5027 0.5000 0.0033; neighbours 4 Mg at 3.10–3.18 Å, 12 Al at 3.12–3.25 Å
Mg ×4 at 0.0387 0.3655 0.0037; neighbours 5 Al at 2.85–3.14 Å, 6 Mg at 3.06–3.25 Å, 1 Hg at 3.11 Å
Mg ×4 at 0.9414 0.3448 0.5995; neighbours 5 Al at 2.86–3.23 Å, 7 Mg at 3.07–3.21 Å
Mg ×4 at 0.8446 0.8410 0.3984; neighbours 5 Al at 2.85–3.22 Å, 1 Hg at 2.98 Å, 7 Mg at 3.04–3.45 Å
Mg ×4 at 0.8269 0.8235 0.0072; neighbours 5 Mg at 3.03–3.45 Å, 6 Al at 3.05–3.12 Å
Mg ×4 at 0.0140 0.3090 0.3146; neighbours 5 Al at 2.89–3.22 Å, 7 Mg at 3.03–3.30 Å, 1 Hg at 3.07 Å
Mg ×4 at 0.1970 0.7989 0.6797; neighbours 5 Al at 2.88–3.10 Å, 7 Mg at 3.05–3.25 Å
Al ×2 at 0.1329 0.5000 0.8251; neighbours 3 Al at 2.68–2.73 Å, 8 Mg at 2.93–3.25 Å
Al ×2 at 0.3210 0.5000 0.1826; neighbours 3 Al at 2.68–2.74 Å, 1 Hg at 2.79 Å, 7 Mg at 2.96–3.14 Å
Al ×4 at 0.7648 0.4077 0.9872; neighbours 3 Al at 2.70–2.73 Å, 7 Mg at 2.85–3.14 Å
Al ×4 at 0.5942 0.4060 0.3650; neighbours 3 Al at 2.68–2.75 Å, 8 Mg at 2.88–3.22 Å
Al ×4 at 0.2267 0.4057 0.6424; neighbours 3 Al at 2.67–2.76 Å, 7 Mg at 2.89–3.22 Å, 1 Hg at 2.89 Å
Al ×4 at 0.9934 0.8136 0.8117; neighbours 3 Al at 2.67–2.76 Å, 8 Mg at 2.86–3.20 Å
Al ×4 at 0.1810 0.8132 0.1804; neighbours 3 Al at 2.68–2.76 Å, 8 Mg at 2.85–3.23 Å
Hg ×2 at 0.1372 0.5000 0.3165; neighbours 3 Al at 2.79–2.89 Å, 8 Mg at 2.98–3.26 Å
Volume 573.1 Å³ per formula unit, formation energy -1.14 eV per formula unit

### GaN
Space group P1 (No. 1), 100 atoms in the conventional cell
Cell: a = 11.374 Å, b = 11.511 Å, c = 11.791 Å, α = 93.65 °, β = 94.69 °, γ = 91.91 °
Ga: neighbours 1 to 4 N at 1.81–2.41 Å, 0 to 2 Ga at 2.43–2.49 Å
N: neighbours 0 to 2 N at 1.10–1.42 Å, 0 to 4 Ga at 1.81–2.41 Å
Volume 30.7 Å³ per formula unit, formation energy 0.38 eV per formula unit

### Pd20Sb7
Space group R-3 (No. 148), 81 atoms in the conventional cell
Cell: a = 11.688 Å, c = 10.951 Å
Sb ×3 at 0.0000 0.0000 0.0000; neighbours 12 Pd at 2.77–2.89 Å
Sb ×18 at 0.1919 0.9605 0.6856; neighbours 11 Pd at 2.60–3.44 Å
Pd ×6 at 0.0000 0.0000 0.3773; neighbours 3 Sb at 2.60 Å, 10 Pd at 2.69–3.29 Å
Pd ×18 at 0.8192 0.2973 0.5218; neighbours 4 Sb at 2.65–3.44 Å, 8 Pd at 2.80–2.99 Å
Pd ×18 at 0.5370 0.6201 0.6064; neighbours 4 Sb at 2.64–2.79 Å, 9 Pd at 2.80–3.41 Å
Pd ×18 at 0.2134 0.9721 0.4480; neighbours 4 Sb at 2.61–3.08 Å, 9 Pd at 2.78–3.29 Å
Volume 431.9 Å³ per formula unit, formation energy -14.20 eV per formula unit

### PrHfO14
Space group P1 (No. 1), 32 atoms in the conventional cell
Cell: a = 6.670 Å, b = 7.608 Å, c = 10.595 Å, α = 104.96 °, β = 99.00 °, γ = 103.70 °
Pr ×1 at 0.8223 0.8009 0.8534; neighbours 9 O at 1.94–3.35 Å
Pr ×1 at 0.2350 0.5583 0.7068; neighbours 10 O at 2.24–3.32 Å
Hf ×1 at 0.3721 0.0177 0.6278; neighbours 9 O at 1.95–2.80 Å
Hf ×1 at 0.8487 0.9641 0.5459; neighbours 9 O at 1.94–3.00 Å
O ×1 at 0.0792 0.9806 0.1046; neighbours 1 O at 1.29 Å, 1 Pr at 2.73 Å
O ×1 at 0.9936 0.2547 0.7186; neighbours 1 O at 1.41 Å, 1 Hf at 2.35 Å, 1 Pr at 2.53 Å
O ×1 at 0.0374 0.6669 0.8459; neighbours 2 Pr at 1.95–2.26 Å
O ×1 at 0.5558 0.6162 0.8391; neighbours 2 Pr at 1.94–2.24 Å
O ×1 at 0.8973 0.2766 0.8288; neighbours 2 O at 1.29–1.41 Å
O ×1 at 0.8823 0.3722 0.4528; neighbours 1 O at 1.21 Å, 1 Pr at 3.04 Å
O ×1 at 0.4444 0.7425 0.5910; neighbours 1 O at 1.47 Å, 2 Hf at 2.21–3.00 Å, 2 Pr at 2.43–3.30 Å
O ×1 at 0.4542 0.2372 0.8382; neighbours 1 O at 1.31 Å, 1 Hf at 2.31 Å
O ×1 at 0.5803 0.0763 0.1838; neighbours 1 O at 1.21 Å
O ×1 at 0.4899 0.1254 0.9089; neighbours 2 O at 1.31–1.40 Å, 1 Hf at 2.80 Å
O ×1 at 0.8394 0.5413 0.0904; neighbours 1 O at 1.21 Å
O ×1 at 0.0814 0.7806 0.5819; neighbours 1 O at 1.50 Å, 2 Hf at 2.20–2.37 Å, 1 Pr at 2.69 Å
O ×1 at 0.9365 0.1693 0.9008; neighbours 1 O at 1.29 Å, 1 Pr at 2.61 Å
O ×1 at 0.0491 0.1236 0.1876; neighbours 2 O at 1.25–1.29 Å
O ×1 at 0.1951 0.2123 0.2895; neighbours 1 O at 1.25 Å
O ×1 at 0.6740 0.7772 0.6336; neighbours 1 O at 1.47 Å, 1 Hf at 2.12 Å, 2 Pr at 2.33–3.32 Å
O ×1 at 0.8197 0.8730 0.3343; neighbours 1 O at 1.33 Å, 1 Hf at 2.13 Å
O ×1 at 0.3237 0.5331 0.0681; neighbours 1 O at 1.21 Å
O ×1 at 0.1494 0.0998 0.5052; neighbours 1 O at 1.48 Å, 2 Hf at 2.13–2.19 Å
O ×1 at 0.0741 0.9343 0.7017; neighbours 1 O at 1.50 Å, 2 Hf at 2.15–2.26 Å, 2 Pr at 2.70–3.29 Å
O ×1 at 0.4944 0.9577 0.8179; neighbours 1 O at 1.40 Å, 1 Hf at 2.25 Å, 2 Pr at 2.75–2.94 Å
O ×1 at 0.3109 0.2683 0.6033; neighbours 1 O at 1.48 Å, 1 Hf at 2.11 Å, 1 Pr at 2.40 Å
O ×1 at 0.5763 0.9350 0.0982; neighbours 1 O at 1.21 Å, 1 Pr at 3.35 Å
O ×1 at 0.6131 0.0717 0.5469; neighbours 2 Hf at 1.94 Å
O ×1 at 0.9085 0.4874 0.1809; neighbours 1 O at 1.21 Å
O ×1 at 0.6854 0.7365 0.3630; neighbours 1 O at 1.33 Å, 1 Hf at 2.16 Å
O ×1 at 0.3675 0.4122 0.1121; neighbours 1 O at 1.21 Å
O ×1 at 0.7092 0.3970 0.4390; neighbours 1 O at 1.21 Å
Volume 245.4 Å³ per formula unit, formation energy -15.84 eV per formula unit

### Zn3B7ClO13
Space group R3c (No. 161), 144 atoms in the conventional cell
Cell: a = 8.501 Å, c = 20.893 Å
Zn ×18 at 0.8545 0.1471 0.1735; neighbours 4 O at 2.01–2.06 Å, 1 Cl at 2.49 Å
B ×18 at 0.2316 0.4628 0.1952; neighbours 4 O at 1.44–1.55 Å
B ×6 at 0.3333 0.6667 0.0645; neighbours 3 O at 1.37 Å
B ×18 at 0.5026 0.4984 0.2503; neighbours 4 O at 1.45–1.49 Å
Cl ×6 at 0.0000 0.0000 0.2328; neighbours 3 Zn at 2.49 Å
O ×18 at 0.3102 0.8645 0.2547; neighbours 2 B at 1.46 Å, 1 Zn at 2.01 Å
O ×18 at 0.9743 0.5634 0.3121; neighbours 2 B at 1.44 Å, 1 Zn at 2.06 Å
O ×6 at 0.0000 0.0000 0.0109; neighbours 3 B at 1.55 Å
O ×18 at 0.8268 0.3324 0.2283; neighbours 2 B at 1.37–1.49 Å, 1 Zn at 2.05 Å
O ×18 at 0.7085 0.7370 0.0360; neighbours 2 B at 1.44–1.45 Å, 1 Zn at 2.06 Å
Volume 217.9 Å³ per formula unit, formation energy -60.55 eV per formula unit